# Relaxed crystal structures (calculated, from a machine-learned potential, ±0.05 eV per atom)

### MgHoCd2
Space group Fm-3m (No. 225), 16 atoms in the conventional cell
Cell: a = 7.094 Å
Ho ×4; neighbours 8 Cd at 3.07 Å, 6 Mg at 3.55 Å
Mg ×4; neighbours 8 Cd at 3.07 Å, 6 Ho at 3.55 Å
Cd ×8; neighbours 4 Ho at 3.07 Å, 4 Mg at 3.07 Å, 6 Cd at 3.55 Å
Volume 89.3 Å³ per formula unit, formation energy -1.27 eV per formula unit
Same arrangement of atoms: HfMnIr2, TiCu2In, FeNi2Ga, Ti2RePd

---

### MgHo2Cd
Space group Fm-3m (No. 225), 16 atoms in the conventional cell
Cell: a = 7.416 Å
Ho ×8; neighbours 4 Cd at 3.21 Å, 4 Mg at 3.21 Å, 6 Ho at 3.71 Å
Mg ×4; neighbours 8 Ho at 3.21 Å
Cd ×4; neighbours 8 Ho at 3.21 Å
Volume 102.0 Å³ per formula unit, formation energy -0.92 eV per formula unit
Same arrangement of atoms: Ce2AgHg, Yb2IrZn, Ac2CdSn, Sc2HgTl

---

### HoNi4Cd
Space group F-43m (No. 216), 24 atoms in the conventional cell
Cell: a = 6.974 Å
Ho ×4; neighbours 12 Ni at 2.89 Å, 4 Cd at 3.02 Å
Cd ×4; neighbours 12 Ni at 2.89 Å, 4 Ho at 3.02 Å
Ni ×16; neighbours 6 Ni at 2.45–2.48 Å, 3 Cd at 2.89 Å, 3 Ho at 2.89 Å
Volume 84.8 Å³ per formula unit, formation energy -2.26 eV per formula unit
Same arrangement of atoms: YbCu4Ag, YbCu4Au, PrYCo4, CaDyAl4

---

### Ho2OsCd
Space group Fm-3m (No. 225), 16 atoms in the conventional cell
Cell: a = 6.986 Å
Ho ×8; neighbours 4 Os at 3.03 Å, 4 Cd at 3.03 Å, 6 Ho at 3.49 Å
Cd ×4; neighbours 8 Ho at 3.03 Å, 6 Os at 3.49 Å
Os ×4; neighbours 8 Ho at 3.03 Å, 6 Cd at 3.49 Å
Volume 85.2 Å³ per formula unit, formation energy -1.01 eV per formula unit
Same arrangement of atoms: Nb2CrRu, WFe2Al, YbAu2Zn, Rh2ZnAl

---

### HoPd2Cd
Space group Fm-3m (No. 225), 16 atoms in the conventional cell
Cell: a = 6.654 Å
Ho ×4; neighbours 8 Pd at 2.88 Å, 6 Cd at 3.33 Å, 12 Ho at 4.70 Å
Cd ×4; neighbours 8 Pd at 2.88 Å, 6 Ho at 3.33 Å
Pd ×8; neighbours 4 Ho at 2.88 Å, 4 Cd at 2.88 Å, 6 Pd at 3.33 Å
Volume 73.6 Å³ per formula unit, formation energy -3.22 eV per formula unit
Same arrangement of atoms: ErThRu2, TbAg2Al, KTi2Bi, UPd2Pb

---

### Ho4PtCd
Space group F-43m (No. 216), 96 atoms in the conventional cell
Cell: a = 13.493 Å
Ho ×16; neighbours 3 Pt at 2.83 Å, 3 Cd at 3.33 Å, 9 Ho at 3.46–3.93 Å
Ho ×24; neighbours 2 Pt at 2.81 Å, 2 Cd at 3.46 Å, 10 Ho at 3.57–3.62 Å
Ho ×24; neighbours 2 Cd at 3.23 Å, 10 Ho at 3.46–3.58 Å, 2 Pt at 3.46 Å
Cd ×16; neighbours 3 Cd at 3.09 Å, 9 Ho at 3.23–3.46 Å
Pt ×16; neighbours 9 Ho at 2.81–3.46 Å
Volume 153.5 Å³ per formula unit, formation energy -3.67 eV per formula unit
Same arrangement of atoms: Dy4PtCd, MgTm4Rh, Ce4PdCd, MgY4Ir

---

### HoPt2Cd
Space group Fm-3m (No. 225), 16 atoms in the conventional cell
Cell: a = 6.661 Å
Ho ×4; neighbours 8 Pt at 2.88 Å, 6 Cd at 3.33 Å, 12 Ho at 4.71 Å
Cd ×4; neighbours 8 Pt at 2.88 Å, 6 Ho at 3.33 Å
Pt ×8; neighbours 4 Ho at 2.88 Å, 4 Cd at 2.88 Å, 6 Pt at 3.33 Å
Volume 73.9 Å³ per formula unit, formation energy -3.34 eV per formula unit
Same arrangement of atoms: LuPaOs2, DyPaTc2, ThHfTc2, YbPrRh2

---

### CdHo2S4
Space group I-4m2 (No. 119), 14 atoms in the conventional cell
Cell: a = 5.444 Å, c = 10.834 Å
Ho ×2; neighbours 6 S at 2.68–2.72 Å
Ho ×2; neighbours 6 S at 2.67–2.72 Å
Cd ×2; neighbours 6 S at 2.72–2.75 Å
S ×4; neighbours 3 Ho at 2.67–2.72 Å, 1 Cd at 2.75 Å
S ×4; neighbours 3 Ho at 2.68–2.72 Å, 2 Cd at 2.72 Å
Volume 160.5 Å³ per formula unit, formation energy -12.71 eV per formula unit